Crystal structures (calculated, ±5 kJ/mol per atom)

Mg14YCO16
Space group Pm (No. 6), 32 atoms in the conventional cell
Cell: a = 4.182 Å, b = 8.795 Å, c = 8.506 Å, β = 90.54 °
Y ×1 at 0.0086 0.5000 0.9988; neighbours 6 O at 2.09–2.27 Å
Mg ×1 at 0.0070 0.0000 0.0002; neighbours 6 O at 2.05–2.13 Å
Mg ×1 at 0.0064 0.0000 0.5075; neighbours 6 O at 1.91–2.23 Å
Mg ×1 at 0.4946 0.5000 0.7070; neighbours 5 O at 2.03–2.17 Å
Mg ×1 at 0.5237 0.5000 0.2760; neighbours 6 O at 2.00–2.23 Å
Mg ×1 at 0.5048 0.0000 0.7501; neighbours 6 O at 2.09–2.26 Å
Mg ×1 at 0.5084 0.0000 0.2549; neighbours 6 O at 2.09–2.17 Å
Mg ×2 at 0.5073 0.7620 0.0040; neighbours 6 O at 2.09–2.31 Å
Mg ×2 at 0.5052 0.7618 0.4997; neighbours 6 O at 2.09–2.45 Å
Mg ×2 at 0.0035 0.7489 0.7366; neighbours 6 O at 2.01–2.27 Å
Mg ×2 at 0.0082 0.7626 0.2663; neighbours 6 O at 2.03–2.31 Å
C ×1 at 0.9859 0.5000 0.4366; neighbours 2 O at 1.41–1.52 Å
O ×2 at 0.0071 0.7578 0.0038; neighbours 5 Mg at 2.09–2.27 Å, 1 Y at 2.27 Å
O ×2 at 0.0080 0.7832 0.5036; neighbours 5 Mg at 1.91–2.11 Å
O ×2 at 0.5035 0.7428 0.7494; neighbours 6 Mg at 2.09–2.26 Å
O ×2 at 0.5096 0.7527 0.2542; neighbours 6 Mg at 2.09–2.23 Å
O ×1 at 0.5095 0.5000 0.0285; neighbours 2 Y at 2.11 Å, 3 Mg at 2.11–2.31 Å
O ×1 at 0.3099 0.5000 0.4849; neighbours 1 C at 1.41 Å, 4 Mg at 2.00–2.45 Å
O ×1 at 0.5069 0.0000 0.0009; neighbours 6 Mg at 2.09–2.16 Å
O ×1 at 0.5071 0.0000 0.5036; neighbours 6 Mg at 2.09–2.12 Å
O ×1 at 0.9895 0.5000 0.7527; neighbours 1 Y at 2.09 Å, 4 Mg at 2.10–2.19 Å
O ×1 at 0.0195 0.5000 0.2582; neighbours 1 C at 1.52 Å, 4 Mg at 2.08–2.31 Å, 1 Y at 2.21 Å
O ×1 at 0.0047 0.0000 0.7589; neighbours 6 Mg at 2.05–2.22 Å
O ×1 at 0.0084 0.0000 0.2459; neighbours 6 Mg at 2.09–2.23 Å
Volume 312.8 Å³ per formula unit, formation energy -8665 kJ/mol

---

CaGdRh2
Space group Fm-3m (No. 225), 16 atoms in the conventional cell
Cell: a = 6.802 Å
Ca ×4 at 0.0000 0.0000 0.5000; neighbours 8 Rh at 2.95 Å, 6 Gd at 3.40 Å
Gd ×4 at 0.0000 0.0000 0.0000; neighbours 8 Rh at 2.95 Å, 6 Ca at 3.40 Å, 12 Gd at 4.81 Å
Rh ×8 at 0.7500 0.2500 0.2500; neighbours 4 Gd at 2.95 Å, 4 Ca at 2.95 Å, 6 Rh at 3.40 Å
Volume 78.7 Å³ per formula unit, formation energy -191 kJ/mol
Same arrangement of atoms: TaVMn2, ZrNi2Zn, TbPd2Bi, SmPd2Cd

---

Zn2FeP2O12
Space group Pc (No. 7), 34 atoms in the conventional cell
Cell: a = 8.708 Å, b = 5.286 Å, c = 10.742 Å, β = 102.04 °
Zn ×2 at 0.5096 0.4865 0.8191; neighbours 4 O at 1.91–2.00 Å
Zn ×2 at 0.4998 0.9919 0.6257; neighbours 4 O at 1.90–1.98 Å
Fe ×2 at 0.0461 0.8883 0.9775; neighbours 4 O at 1.59–1.78 Å
P ×2 at 0.6891 0.9818 0.9027; neighbours 4 O at 1.50–1.58 Å
P ×2 at 0.3144 0.4811 0.5427; neighbours 4 O at 1.50–1.59 Å
O ×2 at 0.8507 0.1491 0.3956; neighbours 1 P at 1.58 Å, 1 Fe at 1.76 Å
O ×2 at 0.1334 0.5895 0.0242; neighbours 1 P at 1.59 Å, 1 Fe at 1.78 Å
O ×2 at 0.6856 0.2585 0.8683; neighbours 1 P at 1.51 Å, 1 Zn at 1.93 Å
O ×2 at 0.3309 0.7543 0.5809; neighbours 1 P at 1.50 Å, 1 Zn at 1.92 Å
O ×2 at 0.6541 0.0735 0.5311; neighbours 1 P at 1.50 Å, 1 Zn at 1.90 Å
O ×2 at 0.3663 0.5852 0.9222; neighbours 1 P at 1.50 Å, 1 Zn at 1.91 Å
O ×2 at 0.5794 0.8351 0.7942; neighbours 1 P at 1.55 Å, 2 Zn at 1.98 Å
O ×2 at 0.4046 0.3192 0.6561; neighbours 1 P at 1.56 Å, 2 Zn at 1.97–2.00 Å
O ×2 at 0.1345 0.0245 0.8812; neighbours 1 Fe at 1.59 Å
O ×2 at 0.8249 0.5418 0.6543; neighbours 1 O at 1.21 Å
O ×2 at 0.9352 0.5537 0.2258; neighbours 1 O at 1.21 Å
O ×2 at 0.0417 0.9414 0.5983; neighbours 1 Fe at 1.59 Å
Volume 241.8 Å³ per formula unit, formation energy -2605 kJ/mol

---

MgSc4Ti2O10
Space group P1 (No. 1), 17 atoms in the conventional cell
Cell: a = 3.864 Å, b = 5.543 Å, c = 10.439 Å, α = 86.65 °, β = 89.96 °, γ = 69.77 °
Mg ×1 at 0.0004 0.0013 0.7017; neighbours 5 O at 2.05–2.16 Å
Sc ×1 at 0.3846 0.2269 0.4405; neighbours 6 O at 1.93–2.84 Å
Sc ×1 at 0.2977 0.4033 0.7605; neighbours 6 O at 1.96–2.31 Å
Sc ×1 at 0.7016 0.6019 0.2577; neighbours 6 O at 2.03–2.25 Å
Sc ×1 at 0.6179 0.7708 0.9489; neighbours 5 O at 1.98–2.14 Å
Ti ×1 at 0.3602 0.2639 0.0865; neighbours 5 O at 1.86–2.14 Å
Ti ×1 at 0.6667 0.6763 0.5537; neighbours 6 O at 1.94–2.19 Å
O ×1 at 0.4111 0.1467 0.9065; neighbours 2 Sc at 1.96–1.98 Å, 1 Ti at 2.01 Å
O ×1 at 0.1639 0.6666 0.5895; neighbours 2 Ti at 1.94–2.00 Å, 1 Mg at 2.16 Å, 2 Sc at 2.18–2.84 Å
O ×1 at 0.2767 0.4493 0.2594; neighbours 3 Sc at 2.09–2.15 Å, 1 Ti at 2.10 Å
O ×1 at 0.1330 0.7318 0.8666; neighbours 3 Sc at 2.09–2.14 Å, 1 Mg at 2.15 Å
O ×1 at 0.4731 0.0517 0.6362; neighbours 2 Mg at 2.05–2.07 Å, 1 Ti at 2.18 Å, 2 Sc at 2.18–2.31 Å
O ×1 at 0.8001 0.3980 0.7200; neighbours 2 Sc at 1.98 Å, 1 Mg at 2.08 Å, 1 Ti at 2.19 Å
O ×1 at 0.7901 0.4253 0.0717; neighbours 2 Ti at 2.07–2.14 Å, 2 Sc at 2.14–2.20 Å
O ×1 at 0.5458 0.8775 0.3873; neighbours 2 Sc at 1.93–2.03 Å, 1 Ti at 1.97 Å
O ×1 at 0.5778 0.9123 0.1254; neighbours 1 Ti at 1.86 Å, 2 Sc at 2.03–2.06 Å
O ×1 at 0.8184 0.3605 0.4441; neighbours 3 Sc at 2.05–2.25 Å, 1 Ti at 2.06 Å
Volume 209.4 Å³ per formula unit, formation energy -5729 kJ/mol

---

Crystal structure (±3 kJ/mol per atom)

KAg11V4O16
Space group Pbca (No. 61), 128 atoms in the conventional cell
Cell: a = 10.469 Å, b = 16.428 Å, c = 10.627 Å
K ×4 at 0.5000 0.5000 0.5000; neighbours 12 O at 2.73–3.49 Å
V ×8 at 0.2606 0.9974 0.7339; neighbours 4 O at 1.71–1.75 Å
V ×8 at 0.4983 0.7320 0.4812; neighbours 4 O at 1.68–1.77 Å
Ag ×8 at 0.5201 0.3649 0.2251; neighbours 4 O at 2.16–2.50 Å
Ag ×8 at 0.2145 0.1225 0.9714; neighbours 4 O at 2.21–2.47 Å
Ag ×8 at 0.5293 0.8668 0.7110; neighbours 4 O at 2.17–2.49 Å
Ag ×8 at 0.2131 0.6256 0.4895; neighbours 4 O at 2.25–2.40 Å
Ag ×8 at 0.2434 0.2440 0.2514; neighbours 3 O at 2.24–2.53 Å
Ag ×4 at 0.0000 0.5000 0.5000; neighbours 2 O at 2.10 Å
O ×8 at 0.3139 0.0873 0.1756; neighbours 1 V at 1.71 Å, 2 Ag at 2.17–2.47 Å, 1 K at 3.05 Å
O ×8 at 0.2613 0.5040 0.3957; neighbours 1 V at 1.72 Å, 2 Ag at 2.28 Å, 1 K at 2.73 Å
O ×8 at 0.4189 0.9999 0.6812; neighbours 1 V at 1.75 Å, 3 Ag at 2.10–2.50 Å, 1 K at 3.49 Å
O ×8 at 0.3919 0.6821 0.3846; neighbours 1 V at 1.72 Å, 3 Ag at 2.24–2.47 Å, 1 K at 3.43 Å
O ×8 at 0.0771 0.8354 0.4285; neighbours 1 V at 1.68 Å, 2 Ag at 2.33–2.44 Å, 1 K at 2.92 Å
O ×8 at 0.0872 0.2037 0.0802; neighbours 1 V at 1.74 Å, 3 Ag at 2.18–2.53 Å
O ×8 at 0.1074 0.7864 0.1142; neighbours 1 V at 1.77 Å, 3 Ag at 2.20–2.25 Å
O ×8 at 0.1818 0.0817 0.6789; neighbours 1 V at 1.71 Å, 2 Ag at 2.16–2.40 Å, 1 K at 3.01 Å
Volume 457.0 Å³ per formula unit, formation energy -3946 kJ/mol